# Crystal structures (computed, machine-learned potential, ±0.03 eV per atom)

NaMn10O20
Space group P-1 (No. 2), 62 atoms in the conventional cell
Cell: a = 8.211 Å, b = 9.886 Å, c = 9.916 Å, α = 80.57 °, β = 65.89 °, γ = 66.39 °
Na ×2; neighbours 4 O at 2.06–2.08 Å
Mn ×2; neighbours 6 O at 1.88–1.92 Å
Mn ×2; neighbours 6 O at 1.87–1.93 Å
Mn ×2; neighbours 6 O at 1.86–1.95 Å, 1 Mn at 2.78 Å
Mn ×1; neighbours 6 O at 1.89–1.93 Å
Mn ×2; neighbours 6 O at 1.89–1.92 Å
Mn ×2; neighbours 6 O at 1.86–1.95 Å, 2 Mn at 2.79–2.81 Å
Mn ×2; neighbours 6 O at 1.87–1.93 Å, 1 Mn at 2.78 Å
Mn ×1; neighbours 6 O at 1.92–2.13 Å
Mn ×2; neighbours 6 O at 1.86–1.95 Å, 1 Mn at 2.79 Å
Mn ×2; neighbours 6 O at 1.88–1.92 Å, 1 Mn at 2.81 Å
Mn ×1; neighbours 6 O at 1.88–1.93 Å
Mn ×1; neighbours 6 O at 1.91–2.16 Å
O ×2; neighbours 3 Mn at 1.89–1.92 Å
O ×2; neighbours 3 Mn at 1.88–1.95 Å
O ×2; neighbours 3 Mn at 1.89–1.95 Å
O ×2; neighbours 3 Mn at 1.90–1.92 Å, 1 Na at 2.08 Å
O ×2; neighbours 3 Mn at 1.89–1.92 Å, 1 Na at 2.08 Å
O ×2; neighbours 3 Mn at 1.89–1.93 Å
O ×2; neighbours 3 Mn at 1.89–1.92 Å
O ×2; neighbours 3 Mn at 1.91 Å
O ×2; neighbours 3 Mn at 1.92 Å
O ×2; neighbours 3 Mn at 1.87–1.93 Å
O ×2; neighbours 3 Mn at 1.91–1.98 Å
O ×2; neighbours 3 Mn at 1.86–2.13 Å
O ×2; neighbours 3 Mn at 1.89–1.96 Å
O ×2; neighbours 3 Mn at 1.90–1.95 Å
O ×2; neighbours 3 Mn at 1.87–1.94 Å
O ×2; neighbours 3 Mn at 1.91–1.93 Å
O ×2; neighbours 3 Mn at 1.88–1.93 Å, 1 Na at 2.07 Å
O ×2; neighbours 3 Mn at 1.88–1.93 Å
O ×2; neighbours 3 Mn at 1.89–1.91 Å, 1 Na at 2.06 Å
O ×2; neighbours 3 Mn at 1.86–2.16 Å
Volume 336.6 Å³ per formula unit, formation energy -55.62 eV per formula unit

---

NaMn2O4
Space group P2_1/m (No. 11), 28 atoms in the conventional cell
Cell: a = 4.999 Å, b = 11.203 Å, c = 5.818 Å, β = 92.97 °
Na ×2; neighbours 6 O at 2.43–2.51 Å
Na ×2; neighbours 6 O at 2.34–2.44 Å
Mn ×4; neighbours 6 O at 1.88–2.20 Å, 1 Mn at 2.82 Å
Mn ×2; neighbours 6 O at 1.89–1.94 Å, 2 Mn at 2.82 Å
Mn ×2; neighbours 6 O at 1.90–1.93 Å
O ×4; neighbours 3 Mn at 1.88–2.20 Å, 2 Na at 2.43 Å
O ×4; neighbours 3 Mn at 1.89–2.13 Å, 2 Na at 2.43 Å
O ×4; neighbours 3 Mn at 1.92–1.95 Å, 1 Na at 2.34 Å
O ×4; neighbours 3 Mn at 1.92–1.96 Å, 1 Na at 2.51 Å
Volume 81.4 Å³ per formula unit, formation energy -13.92 eV per formula unit

---

Na7Mn16O32
Space group C2 (No. 5), 110 atoms in the conventional cell
Cell: a = 19.087 Å, b = 8.504 Å, c = 8.203 Å, β = 115.20 °
Na ×2; neighbours 4 O at 2.10 Å
Na ×4; neighbours 4 O at 2.10–2.12 Å
Na ×4; neighbours 4 O at 2.12–2.16 Å
Na ×4; neighbours 4 O at 2.16 Å
Mn ×4; neighbours 6 O at 1.87–1.94 Å
Mn ×4; neighbours 6 O at 1.87–1.97 Å
Mn ×4; neighbours 6 O at 1.85–1.98 Å
Mn ×4; neighbours 6 O at 1.90–2.22 Å
Mn ×4; neighbours 6 O at 1.95–2.22 Å
Mn ×4; neighbours 6 O at 1.87–2.00 Å
Mn ×4; neighbours 6 O at 1.96–2.22 Å
Mn ×4; neighbours 6 O at 1.87–1.96 Å
O ×4; neighbours 3 Mn at 1.94–1.98 Å, 1 Na at 2.13 Å
O ×4; neighbours 3 Mn at 1.93 Å, 1 Na at 2.10 Å
O ×4; neighbours 3 Mn at 1.93–1.98 Å, 1 Na at 2.12 Å
O ×4; neighbours 3 Mn at 1.87–2.21 Å, 1 Na at 2.10 Å
O ×4; neighbours 3 Mn at 1.90–1.93 Å
O ×4; neighbours 3 Mn at 1.87–2.22 Å, 1 Na at 2.11 Å
O ×4; neighbours 3 Mn at 1.87–2.22 Å, 1 Na at 2.10 Å
O ×4; neighbours 3 Mn at 1.85–2.22 Å
O ×4; neighbours 3 Mn at 1.96–1.99 Å, 1 Na at 2.16 Å
O ×4; neighbours 3 Mn at 1.94–2.01 Å, 1 Na at 2.16 Å
O ×4; neighbours 3 Mn at 1.93–2.00 Å, 1 Na at 2.17 Å
O ×4; neighbours 3 Mn at 1.95–1.97 Å, 1 Na at 2.16 Å
O ×4; neighbours 3 Mn at 1.87–2.17 Å, 1 Na at 2.10 Å
O ×4; neighbours 3 Mn at 1.95–2.00 Å, 1 Na at 2.12 Å
O ×4; neighbours 3 Mn at 1.88–2.20 Å, 1 Na at 2.12 Å
O ×4; neighbours 3 Mn at 1.96–2.00 Å, 1 Na at 2.16 Å
Volume 602.3 Å³ per formula unit, formation energy -106.43 eV per formula unit

---

Na5Mn7O16
Space group P-1 (No. 2), 28 atoms in the conventional cell
Cell: a = 5.856 Å, b = 6.239 Å, c = 8.449 Å, α = 93.34 °, β = 90.30 °, γ = 91.71 °
Na ×2; neighbours 4 O at 2.10–2.15 Å
Na ×2; neighbours 4 O at 2.16–2.26 Å
Na ×1; neighbours 6 O at 2.26–2.41 Å
Mn ×2; neighbours 6 O at 1.85–1.98 Å
Mn ×2; neighbours 6 O at 1.82–1.99 Å
Mn ×1; neighbours 6 O at 1.89–1.93 Å
Mn ×1; neighbours 6 O at 1.88–1.93 Å
Mn ×1; neighbours 6 O at 1.95–2.28 Å
O ×2; neighbours 3 Mn at 1.92–1.98 Å, 1 Na at 2.18 Å
O ×2; neighbours 3 Mn at 1.96 Å, 1 Na at 2.26 Å
O ×2; neighbours 3 Mn at 1.93 Å, 1 Na at 2.15 Å
O ×2; neighbours 2 Mn at 1.85 Å, 2 Na at 2.13–2.41 Å
O ×2; neighbours 2 Mn at 1.82–1.90 Å, 2 Na at 2.17–2.30 Å
O ×2; neighbours 2 Mn at 1.85–1.89 Å, 2 Na at 2.16–2.26 Å
O ×2; neighbours 3 Mn at 1.88–2.28 Å, 1 Na at 2.10 Å
O ×2; neighbours 3 Mn at 1.93–1.99 Å, 1 Na at 2.12 Å
Volume 308.0 Å³ per formula unit, formation energy -53.97 eV per formula unit

---

Na9Mn15O32
Space group P-1 (No. 2), 56 atoms in the conventional cell
Cell: a = 5.823 Å, b = 6.166 Å, c = 19.581 Å, α = 91.03 °, β = 96.90 °, γ = 117.71 °
Na ×2; neighbours 4 O at 2.11–2.16 Å
Na ×1; neighbours 6 O at 2.19–2.31 Å
Na ×2; neighbours 4 O at 2.13–2.22 Å
Na ×2; neighbours 4 O at 2.13–2.18 Å
Na ×2; neighbours 4 O at 2.12–2.17 Å
Mn ×1; neighbours 6 O at 1.87–1.96 Å
Mn ×2; neighbours 6 O at 1.81–2.03 Å
Mn ×2; neighbours 6 O at 1.90–2.31 Å
Mn ×2; neighbours 6 O at 1.88–1.96 Å
Mn ×2; neighbours 6 O at 1.88–1.96 Å
Mn ×1; neighbours 6 O at 1.87–1.97 Å
Mn ×2; neighbours 6 O at 1.93–2.24 Å
Mn ×1; neighbours 6 O at 1.90–1.95 Å
Mn ×1; neighbours 6 O at 1.88–1.95 Å
Mn ×1; neighbours 6 O at 1.90–2.32 Å
O ×2; neighbours 2 Mn at 1.81–1.89 Å, 2 Na at 2.11–2.29 Å
O ×2; neighbours 3 Mn at 1.95–1.97 Å, 1 Na at 2.16 Å
O ×2; neighbours 2 Mn at 1.87 Å, 2 Na at 2.13–2.19 Å
O ×2; neighbours 2 Mn at 1.81–1.90 Å, 2 Na at 2.11–2.31 Å
O ×2; neighbours 3 Mn at 1.92–2.03 Å, 1 Na at 2.16 Å
O ×2; neighbours 3 Mn at 1.89–2.31 Å, 1 Na at 2.15 Å
O ×2; neighbours 3 Mn at 1.94 Å, 1 Na at 2.22 Å
O ×2; neighbours 3 Mn at 1.95 Å, 1 Na at 2.18 Å
O ×2; neighbours 3 Mn at 1.88–2.29 Å, 1 Na at 2.12 Å
O ×2; neighbours 3 Mn at 1.90–2.24 Å, 1 Na at 2.13 Å
O ×2; neighbours 3 Mn at 1.93–1.98 Å, 1 Na at 2.15 Å
O ×2; neighbours 3 Mn at 1.88–2.24 Å, 1 Na at 2.12 Å
O ×2; neighbours 3 Mn at 1.92–2.02 Å, 1 Na at 2.16 Å
O ×2; neighbours 3 Mn at 1.94–1.97 Å, 1 Na at 2.15 Å
O ×2; neighbours 3 Mn at 1.88–2.32 Å, 1 Na at 2.15 Å
O ×2; neighbours 3 Mn at 1.95 Å, 1 Na at 2.17 Å
Volume 615.7 Å³ per formula unit, formation energy -108.25 eV per formula unit

---

NaMn8O16
Space group P2/c (No. 13), 50 atoms in the conventional cell
Cell: a = 9.632 Å, b = 5.717 Å, c = 13.672 Å, β = 134.23 °
Na ×2; neighbours 4 O at 2.45 Å
Mn ×4; neighbours 6 O at 1.88–1.93 Å
Mn ×4; neighbours 6 O at 1.88–1.93 Å
Mn ×4; neighbours 6 O at 1.87–1.93 Å
Mn ×4; neighbours 6 O at 1.87–1.93 Å
O ×4; neighbours 3 Mn at 1.88 Å
O ×4; neighbours 3 Mn at 1.88 Å
O ×4; neighbours 3 Mn at 1.87 Å
O ×4; neighbours 3 Mn at 1.88 Å
O ×4; neighbours 3 Mn at 1.92 Å, 1 Na at 2.45 Å
O ×4; neighbours 3 Mn at 1.91 Å
O ×4; neighbours 3 Mn at 1.91 Å
O ×4; neighbours 3 Mn at 1.92 Å, 1 Na at 2.46 Å
Volume 269.8 Å³ per formula unit, formation energy -47.36 eV per formula unit

---

NaMn3O4
Space group C2/m (No. 12), 16 atoms in the conventional cell
Cell: a = 6.343 Å, b = 8.607 Å, c = 3.128 Å, β = 93.24 °
Na ×2; neighbours 6 O at 2.31–2.38 Å
Mn ×2; neighbours 6 O at 1.94–2.28 Å
Mn ×4; neighbours 6 O at 2.16–2.30 Å
O ×4; neighbours 5 Mn at 1.97–2.30 Å, 1 Na at 2.34 Å
O ×4; neighbours 4 Mn at 1.94–2.28 Å, 2 Na at 2.31–2.38 Å
Volume 85.2 Å³ per formula unit, formation energy -16.35 eV per formula unit

---

Na6MnO4
Space group P4_2/nmc (No. 137), 22 atoms in the conventional cell
Cell: a = 7.450 Å, c = 5.425 Å
Na ×4; neighbours 4 O at 2.26–2.37 Å
Na ×8; neighbours 4 O at 2.34–2.38 Å
Mn ×2; neighbours 4 O at 2.11 Å
O ×8; neighbours 1 Mn at 2.11 Å, 6 Na at 2.26–2.38 Å
Volume 150.6 Å³ per formula unit, formation energy -17.17 eV per formula unit

---

# Na11Mn13O32 polymorphs (±7 meV/atom)

A) C2/m, 621.0 Å³ per formula unit, energy above the lowest 0 meV/atom
   Na: 4 to 6 O at 2.07–2.34 Å
   Mn: 6 O at 1.81–2.00 Å
   O: 2 to 3 Mn at 1.81–2.00 Å, 1 to 2 Na at 2.07–2.34 Å

B) Cm, 617.3 Å³ per formula unit, energy above the lowest 4 meV/atom
   Na: 4 to 6 O at 2.08–3.04 Å
   Mn: 6 O at 1.80–2.04 Å
   O: 2 to 3 Mn at 1.80–2.04 Å, 1 to 3 Na at 2.08–3.04 Å